# Polymorphs of BaZnLaRuO6 (computed, ±6 kJ/mol)

a) I-4, 126.0 Å³ per formula unit, relative energy 0.2 kJ/mol
   Ba: 12 O at 2.69–3.01 Å
   La: 12 O at 2.48–3.18 Å
   Zn: 6 O at 2.07–2.10 Å
   Ru: 6 O at 1.95 Å
   O: 1 Ru at 1.95 Å, 1 Zn at 2.10 Å, 2 La at 2.79 Å, 2 Ba at 2.79 Å
   O: 1 Ru at 1.95 Å, 1 Zn at 2.07 Å, 2 La at 2.48–3.18 Å, 2 Ba at 2.69–3.01 Å

b) Cm, 126.3 Å³ per formula unit, relative energy 0.0 kJ/mol
   Ba: 12 O at 2.59–3.09 Å
   La: 12 O at 2.44–3.24 Å
   Zn: 6 O at 2.07–2.10 Å
   Ru: 6 O at 1.92–1.97 Å
   O: 1 Ru at 1.95 Å, 1 Zn at 2.10 Å, 2 La at 2.52–3.12 Å, 2 Ba at 2.72–2.92 Å
   O: 1 Ru at 1.95 Å, 1 Zn at 2.07 Å, 2 La at 2.52–3.10 Å, 2 Ba at 2.70–2.96 Å
   O: 1 Ru at 1.97 Å, 1 Zn at 2.07 Å, 2 La at 2.44–3.24 Å, 2 Ba at 2.85 Å
   O: 1 Ru at 1.92 Å, 1 Zn at 2.08 Å, 2 Ba at 2.59–3.09 Å, 2 La at 2.83 Å

---

# Polymorphs of LaRu3Si2 (±4 kJ/mol)

1) P6/mmm, 98.9 Å³ per formula unit, energy above the lowest 5.7 kJ/mol
   La: 6 Si at 3.28 Å, 12 Ru at 3.35 Å, 2 La at 3.54 Å
   Si: 6 Ru at 2.41 Å, 3 La at 3.28 Å
   Ru: 4 Si at 2.41 Å, 6 Ru at 2.84–3.54 Å, 4 La at 3.35 Å
2) Cccm, 98.2 Å³ per formula unit, energy above the lowest 0.0 kJ/mol
   La: 6 Si at 3.09–3.49 Å, 12 Ru at 3.24–3.45 Å, 2 La at 3.53 Å
   Si: 6 Ru at 2.40–2.45 Å, 3 La at 3.09–3.49 Å
   Ru: 4 Si at 2.40–2.42 Å, 5 Ru at 2.84–3.12 Å, 4 La at 3.24–3.45 Å
   Ru: 4 Si at 2.45 Å, 6 Ru at 2.84–3.53 Å, 4 La at 3.33 Å

---

# Polymorphs of Sr4MgLa2Ru2O12 (±14 kJ/mol)

a) P4/nmm, 281.3 Å³ per formula unit, energy above the lowest 0.0 kJ/mol; a = 3.852 Å, c = 37.906 Å
   Sr: 9 O at 2.33–2.74 Å
   La: 9 O at 2.34–2.77 Å
   Mg: 6 O at 1.93–2.23 Å
   Ru: 6 O at 1.93–2.08 Å
   O: 0 to 2 Mg at 1.93–2.23 Å, 0 to 5 La at 2.34–2.77 Å, 0 to 5 Sr at 2.33–2.74 Å, 0 to 2 Ru at 1.93–2.08 Å

b) I4/mmm, 280.7 Å³ per formula unit, energy above the lowest 16.8 kJ/mol; a = 3.848 Å, c = 37.918 Å
   Sr: 9 O at 2.33–2.73 Å
   La: 9 O at 2.50–2.75 Å
   Mg: 6 O at 1.92–2.15 Å
   Ru: 6 O at 1.92–2.08 Å
   O: 0 to 2 Mg at 1.92–2.15 Å, 0 to 4 La at 2.50–2.75 Å, 0 to 2 Ru at 1.92–2.08 Å, 0 to 5 Sr at 2.33–2.73 Å

---

# Crystal structure (±0.03 eV/atom)

### Li7RuO6
Space group P1 (No. 1), 14 atoms in the conventional cell
Cell: a = 5.247 Å, b = 5.330 Å, c = 5.727 Å, α = 90.87 °, β = 115.94 °, γ = 119.37 °
Li ×1; neighbours 4 O at 1.86–1.98 Å
Li ×1; neighbours 5 O at 2.00–2.31 Å
Li ×1; neighbours 4 O at 1.87–1.97 Å
Li ×1; neighbours 4 O at 1.85–2.02 Å
Li ×1; neighbours 6 O at 2.03–2.43 Å
Li ×1; neighbours 4 O at 1.83–1.97 Å
Li ×1; neighbours 4 O at 1.84–1.98 Å
Ru ×1; neighbours 6 O at 1.94–2.02 Å
O ×1; neighbours 5 Li at 1.86–2.08 Å, 1 Ru at 1.96 Å
O ×1; neighbours 5 Li at 1.84–2.31 Å, 1 Ru at 1.96 Å
O ×1; neighbours 5 Li at 1.92–2.25 Å, 1 Ru at 1.99 Å
O ×1; neighbours 5 Li at 1.83–2.43 Å, 1 Ru at 1.94 Å
O ×1; neighbours 5 Li at 1.87–2.21 Å, 1 Ru at 1.95 Å
O ×1; neighbours 6 Li at 1.97–2.09 Å, 1 Ru at 2.02 Å
Volume 120.0 Å³ per formula unit, formation energy -1.869 eV/atom

---

# Crystal structures (±5 kJ/mol per atom)

MgRu2Sb
Space group Fm-3m (No. 225), 16 atoms in the conventional cell
Cell: a = 6.229 Å
Mg ×4 at 0.5000 0.0000 0.5000
Sb ×4 at 0.5000 0.5000 0.5000
Ru ×8 at 0.2500 0.2500 0.7500
Volume 60.4 Å³ per formula unit, formation energy -91 kJ/mol

---

MgSc2Ru
Space group Fm-3m (No. 225), 16 atoms in the conventional cell
Cell: a = 6.673 Å
Mg ×4 at 0.0000 0.0000 0.0000
Sc ×8 at 0.2500 0.7500 0.2500
Ru ×4 at 0.0000 0.5000 0.0000
Volume 74.3 Å³ per formula unit, formation energy -102 kJ/mol

---

MgRu2Si
Space group Fm-3m (No. 225), 16 atoms in the conventional cell
Cell: a = 5.947 Å
Mg ×4 at 0.0000 0.0000 0.0000
Si ×4 at 0.0000 0.0000 0.5000
Ru ×8 at 0.7500 0.7500 0.7500
Volume 52.6 Å³ per formula unit, formation energy -110 kJ/mol

---

MgSm4Ru
Space group F-43m (No. 216), 96 atoms in the conventional cell
Cell: a = 13.809 Å
Sm ×24 at 0.0602 0.7500 0.7500
Sm ×24 at 0.1884 0.0000 0.5000
Sm ×16 at 0.3444 0.8444 0.3444
Mg ×16 at 0.0788 0.0788 0.0788
Ru ×16 at 0.1377 0.1377 0.6377
Volume 164.6 Å³ per formula unit, formation energy -111 kJ/mol

---

MgSm2Ru
Space group Fm-3m (No. 225), 16 atoms in the conventional cell
Cell: a = 7.151 Å
Sm ×8 at 0.2500 0.7500 0.7500
Mg ×4 at 0.5000 0.5000 0.5000
Ru ×4 at 0.0000 0.5000 0.5000
Volume 91.4 Å³ per formula unit, formation energy -44 kJ/mol

---

MgRuSn4
Space group I4/mcm (No. 140), 24 atoms in the conventional cell
Cell: a = 6.715 Å, c = 11.210 Å
Mg ×4 at 0.5000 0.5000 0.5000
Sn ×16 at 0.6546 0.8454 0.3612
Ru ×4 at 0.0000 0.0000 0.2500
Volume 126.4 Å³ per formula unit, formation energy -146 kJ/mol

---

# MgA2Ru, A = Sm, Gd, Ho and Lu, space group Fm-3m (No. 225) (±0.05 eV per atom)

| compound | a (Å) | volume per formula unit (Å³) | A–Mg distance (Å) | energy of formation (eV per formula unit) |
| --- | --- | --- | --- | --- |
| MgSm2Ru | 7.151 | 91.4 | 3.10 | -0.45 |
| MgGd2Ru | 7.124 | 90.4 | 3.08 | -0.49 |
| MgHo2Ru | 7.006 | 86.0 | 3.03 | -0.82 |
| MgLu2Ru | 6.913 | 82.6 | 2.99 | -0.87 |

---

# Crystal structures (±5 kJ/mol per atom)

MoRu
Space group P-6m2 (No. 187), 2 atoms in the conventional cell
Cell: a = 2.753 Å, c = 4.401 Å
Mo ×1 at 0.0000 0.0000 0.0000
Ru ×1 at 0.6667 0.3333 0.5000
Volume 28.9 Å³ per formula unit, formation energy 18 kJ/mol
Same arrangement of atoms: VGa, MnZn, OsZn, PmTm

Y2Fe2Si2C
Space group C2/m (No. 12), 14 atoms in the conventional cell
Cell: a = 10.556 Å, b = 3.917 Å, c = 6.724 Å, β = 129.35 °
Y ×4 at 0.4395 0.0000 0.7064
Fe ×4 at 0.7969 0.0000 0.9024
Si ×4 at 0.3426 0.5000 0.2895
C ×2 at 0.5000 0.5000 0.0000
Volume 107.5 Å³ per formula unit, formation energy -479 kJ/mol

LiHoO3
Space group Pm-3m (No. 221), 5 atoms in the conventional cell
Cell: a = 3.618 Å
Li ×1 at 0.5000 0.5000 0.5000
Ho ×1 at 0.0000 0.0000 0.0000
O ×3 at 0.5000 0.5000 0.0000
Volume 47.4 Å³ per formula unit, formation energy -962 kJ/mol
Same arrangement of atoms: BaEuO3, SrRuO3, EuSnO3, KCdN3

---

# A2MoRu, A = V, Nb and Ta, space group Fm-3m (No. 225) (±0.05 eV per atom)

- V2MoRu: a 6.047 Å, A–Mo distance 2.62 Å, formation energy from the elements -1.14 eV per formula unit
- Nb2MoRu: a 6.350 Å, A–Mo distance 2.75 Å, formation energy from the elements -1.08 eV per formula unit
- Ta2MoRu: a 6.344 Å, A–Mo distance 2.75 Å, formation energy from the elements -1.58 eV per formula unit